Crystal structures (computed, from a machine-learned potential, ±0.03 eV/atom)

### Co3La3O8
Space group P2_1 (No. 4), 28 atoms in the conventional cell
Cell: a = 5.581 Å, b = 5.377 Å, c = 11.690 Å, β = 90.21 °
La ×2 at 0.2504 0.7490 0.4997; neighbours 12 O at 2.39–3.19 Å
La ×2 at 0.2322 0.7547 0.1909; neighbours 9 O at 2.38–3.21 Å
La ×2 at 0.2356 0.7527 0.8071; neighbours 9 O at 2.39–3.28 Å
Co ×2 at 0.7506 0.7501 0.6639; neighbours 6 O at 1.99–2.23 Å
Co ×2 at 0.7428 0.7502 0.3327; neighbours 6 O at 1.88–2.05 Å
Co ×2 at 0.6874 0.7981 0.0026; neighbours 4 O at 1.93–2.02 Å
O ×2 at 0.5002 0.5085 0.3112; neighbours 2 Co at 1.89–1.99 Å, 4 La at 2.44–2.96 Å
O ×2 at 0.5045 0.9956 0.3116; neighbours 2 Co at 1.89–2.00 Å, 4 La at 2.44–2.94 Å
O ×2 at 0.6788 0.7504 0.4908; neighbours 2 Co at 1.88–2.06 Å, 4 La at 2.39–3.19 Å
O ×2 at 0.9895 0.5078 0.3533; neighbours 2 Co at 1.91–2.02 Å, 4 La at 2.59–2.69 Å
O ×2 at 0.9863 0.9958 0.3535; neighbours 2 Co at 1.91–2.02 Å, 4 La at 2.56–2.68 Å
O ×2 at 0.8150 0.7321 0.8521; neighbours 2 Co at 1.93–2.23 Å, 4 La at 2.41–3.28 Å
O ×2 at 0.3541 0.6703 0.0001; neighbours 2 Co at 1.98–2.02 Å, 2 La at 2.38 Å
O ×2 at 0.1960 0.2416 0.8400; neighbours 2 Co at 1.97–2.05 Å, 4 La at 2.42–3.21 Å
Volume 175.4 Å³ per formula unit, formation energy -2.587 eV/atom

### CoLa4O8
Space group I4_1/amd (No. 141), 52 atoms in the conventional cell, origin choice 2
Cell: a = 5.258 Å, c = 25.538 Å
La ×8 at 0.5000 0.2500 0.9408; neighbours 9 O at 2.51–2.72 Å
La ×8 at 0.0000 0.7500 0.3072; neighbours 9 O at 2.29–2.71 Å
Co ×4 at 0.5000 0.2500 0.1250; neighbours 6 O at 1.81–2.05 Å
O ×16 at 0.2561 0.0061 0.1250; neighbours 1 Co at 1.81 Å, 4 La at 2.51–2.54 Å
O ×8 at 0.0000 0.7500 0.2178; neighbours 5 La at 2.29–2.72 Å
O ×8 at 0.5000 0.2500 0.0448; neighbours 1 Co at 2.05 Å, 5 La at 2.65 Å
Volume 176.5 Å³ per formula unit, formation energy -3.086 eV/atom

### CoLaO3
Space group R-3c (No. 167), 30 atoms in the conventional cell
Cell: a = 5.417 Å, c = 12.899 Å
La ×6 at 0.6667 0.3333 0.5833; neighbours 12 O at 2.40–3.02 Å
Co ×6 at 0.3333 0.6667 0.6667; neighbours 6 O at 1.92 Å
O ×18 at 0.3333 0.1093 0.4167; neighbours 2 Co at 1.92 Å, 4 La at 2.40–3.02 Å
Volume 54.6 Å³ per formula unit, formation energy -2.552 eV/atom